# Crystal structures (calculated, ±5 kJ/mol per atom)

### HfPt2Zn
Space group Fm-3m (No. 225), 16 atoms in the conventional cell
Cell: a = 6.355 Å
Hf ×4 at 0.0000 0.5000 0.5000
Zn ×4 at 0.5000 0.5000 0.5000
Pt ×8 at 0.7500 0.2500 0.2500
Volume 64.2 Å³ per formula unit, formation energy -341 kJ/mol

---

### BeReB
Space group R3m (No. 160), 9 atoms in the conventional cell
Cell: a = 2.917 Å, c = 12.099 Å
Be ×3 at 0.0000 0.0000 0.4515
Re ×3 at 0.6667 0.3333 0.5910
B ×3 at 0.6667 0.3333 0.3742
Volume 29.7 Å³ per formula unit, formation energy -15 kJ/mol

# Crystal structures (±1.2 kcal/mol per atom)

DyZn5
Space group P6/mmm (No. 191), 6 atoms in the conventional cell
Cell: a = 5.282 Å, c = 4.186 Å
Dy ×1 at 0.0000 0.0000 0.0000; neighbours 18 Zn at 3.05–3.37 Å, 2 Dy at 4.19 Å
Zn ×3 at 0.0000 0.5000 0.5000; neighbours 8 Zn at 2.59–2.64 Å, 4 Dy at 3.37 Å
Zn ×2 at 0.3333 0.6667 0.0000; neighbours 9 Zn at 2.59–3.05 Å, 3 Dy at 3.05 Å
Volume 101.2 Å³ per formula unit, formation energy −40 kcal/mol

---

MgVSbO4
Space group Cm (No. 8), 14 atoms in the conventional cell
Cell: a = 15.193 Å, b = 3.046 Å, c = 3.847 Å, β = 104.45 °
Mg ×2 at 0.5600 0.0000 0.5327; neighbours 6 O at 1.98–2.28 Å
V ×2 at 0.9342 0.0000 0.8707; neighbours 6 O at 1.74–2.12 Å
Sb ×2 at 0.7421 0.5000 0.0811; neighbours 2 O at 1.96–2.04 Å
O ×2 at 0.5197 0.0000 0.9998; neighbours 2 V at 1.98 Å, 2 Mg at 1.99–2.04 Å
O ×2 at 0.8471 0.5000 0.8400; neighbours 2 V at 2.00 Å, 1 Sb at 2.04 Å
O ×2 at 0.6462 0.5000 0.6326; neighbours 1 Sb at 1.96 Å, 2 Mg at 1.98 Å
O ×2 at 0.9451 0.0000 0.4320; neighbours 2 V at 1.74–2.12 Å, 2 Mg at 2.28 Å
Volume 86.2 Å³ per formula unit, formation energy −363 kcal/mol